Crystal structures (computed, ±1.2 kcal/mol per atom)

Rb2NiH12S2O14
Space group P2_1/c (No. 14), 62 atoms in the conventional cell
Cell: a = 6.184 Å, b = 12.265 Å, c = 9.051 Å, β = 105.77 °
Rb ×4; neighbours 10 O at 2.83–3.60 Å
Ni ×2; neighbours 6 O at 2.02–2.08 Å
H ×4; neighbours 1 O at 0.98 Å
H ×4; neighbours 1 O at 0.98 Å
H ×4; neighbours 1 O at 0.98 Å
H ×4; neighbours 1 O at 0.98 Å
H ×4; neighbours 1 O at 0.98 Å
H ×4; neighbours 1 O at 0.98 Å
S ×4; neighbours 4 O at 1.47 Å
O ×4; neighbours 2 H at 0.98 Å, 1 Ni at 2.07 Å, 1 Rb at 3.15 Å
O ×4; neighbours 2 H at 0.98 Å, 1 Ni at 2.08 Å, 1 Rb at 3.07 Å
O ×4; neighbours 2 H at 0.98 Å, 1 Ni at 2.02 Å, 1 Rb at 3.60 Å
O ×4; neighbours 1 S at 1.48 Å, 1 Rb at 2.91 Å
O ×4; neighbours 1 S at 1.48 Å, 1 Rb at 2.83 Å
O ×4; neighbours 1 S at 1.47 Å, 3 Rb at 3.10–3.57 Å
O ×4; neighbours 1 S at 1.48 Å, 2 Rb at 2.93–2.95 Å
Volume 330.3 Å³ per formula unit, formation energy -1042 kcal/mol

Sr2Bi2O5
Space group Amm2 (No. 38), 18 atoms in the conventional cell
Cell: a = 6.120 Å, b = 3.893 Å, c = 14.343 Å
Sr ×2; neighbours 7 O at 2.54–2.69 Å
Sr ×2; neighbours 6 O at 2.54 Å
Bi ×2; neighbours 4 O at 2.03–2.14 Å
Bi ×2; neighbours 2 O at 2.04 Å
O ×4; neighbours 1 Bi at 2.03 Å, 3 Sr at 2.54–2.67 Å
O ×4; neighbours 1 Bi at 2.04 Å, 3 Sr at 2.54 Å
O ×2; neighbours 2 Bi at 2.14 Å, 1 Sr at 2.69 Å
Volume 170.9 Å³ per formula unit, formation energy -407 kcal/mol

VMnAs
Space group P4/nmm (No. 129), 6 atoms in the conventional cell
Cell: a = 3.727 Å, c = 6.539 Å
Mn ×2; neighbours 5 As at 2.54–2.68 Å, 4 V at 2.92 Å, 8 Mn at 3.34–3.73 Å
V ×2; neighbours 4 As at 2.56 Å, 8 V at 2.64–3.73 Å, 4 Mn at 2.92 Å
As ×2; neighbours 5 Mn at 2.54–2.68 Å, 4 V at 2.56 Å
Volume 45.4 Å³ per formula unit, formation energy -29 kcal/mol

Tl2Au4S3
Space group Pmmn (No. 59), 18 atoms in the conventional cell
Cell: a = 7.443 Å, b = 11.733 Å, c = 4.716 Å
Tl ×4; neighbours 6 S at 2.93–3.62 Å
Au ×4; neighbours 2 S at 2.33 Å
Au ×4; neighbours 2 S at 2.31 Å
S ×2; neighbours 2 Au at 2.31 Å, 4 Tl at 2.93–3.35 Å
S ×4; neighbours 3 Au at 2.33 Å, 4 Tl at 3.54–3.62 Å
Volume 205.9 Å³ per formula unit, formation energy -31 kcal/mol

CdCe3AlS7
Space group P6_3 (No. 173), 24 atoms in the conventional cell
Cell: a = 10.081 Å, c = 6.072 Å
Ce ×6; neighbours 8 S at 2.82–3.46 Å
Al ×2; neighbours 4 S at 2.22–2.25 Å
Cd ×2; neighbours 6 S at 2.64–2.74 Å
S ×6; neighbours 2 Cd at 2.64–2.74 Å, 4 Ce at 2.92–3.46 Å
S ×6; neighbours 1 Al at 2.25 Å, 3 Ce at 2.82–3.01 Å
S ×2; neighbours 1 Al at 2.22 Å, 3 Ce at 2.89 Å
Volume 267.2 Å³ per formula unit, formation energy -541 kcal/mol

Li3Mn28O56
Space group C2 (No. 5), 174 atoms in the conventional cell
Cell: a = 17.941 Å, b = 8.045 Å, c = 12.852 Å, β = 98.13 °
Li ×2; neighbours 4 O at 1.91 Å
Li ×4; neighbours 4 O at 1.89–1.95 Å
Mn ×4; neighbours 6 O at 1.88–1.93 Å
Mn ×4; neighbours 6 O at 1.89–1.93 Å, 1 Mn at 2.82 Å
Mn ×4; neighbours 6 O at 1.87–1.94 Å
Mn ×4; neighbours 6 O at 1.88–1.94 Å
Mn ×4; neighbours 6 O at 1.88–1.93 Å, 1 Mn at 2.82 Å
Mn ×4; neighbours 6 O at 1.88–1.92 Å
Mn ×4; neighbours 6 O at 1.85–1.94 Å, 2 Mn at 2.78–2.81 Å
Mn ×4; neighbours 6 O at 1.89–1.93 Å
Mn ×4; neighbours 6 O at 1.89–1.91 Å
Mn ×4; neighbours 6 O at 1.84–1.96 Å, 1 Mn at 2.78 Å
Mn ×4; neighbours 6 O at 1.89–1.94 Å, 2 Mn at 2.81 Å
Mn ×4; neighbours 6 O at 1.94–2.13 Å
Mn ×4; neighbours 6 O at 1.88–1.92 Å, 1 Mn at 2.82 Å
Mn ×4; neighbours 6 O at 1.89–1.93 Å
O ×4; neighbours 3 Mn at 1.89–1.92 Å
O ×4; neighbours 3 Mn at 1.89–1.91 Å
O ×4; neighbours 3 Mn at 1.91–1.94 Å, 1 Li at 1.92 Å
O ×4; neighbours 1 Li at 1.91 Å, 3 Mn at 1.92–1.94 Å
O ×4; neighbours 3 Mn at 1.88–1.92 Å
O ×4; neighbours 3 Mn at 1.89–1.92 Å
O ×4; neighbours 3 Mn at 1.90 Å
O ×4; neighbours 3 Mn at 1.90–1.91 Å
O ×4; neighbours 3 Mn at 1.87–1.92 Å
O ×4; neighbours 3 Mn at 1.88–1.92 Å
O ×4; neighbours 3 Mn at 1.90 Å
O ×4; neighbours 3 Mn at 1.90–1.92 Å
O ×4; neighbours 3 Mn at 1.90–1.96 Å, 1 Li at 1.93 Å
O ×4; neighbours 3 Mn at 1.89–1.94 Å
O ×4; neighbours 3 Mn at 1.91–1.94 Å, 1 Li at 1.95 Å
O ×4; neighbours 3 Mn at 1.88–1.92 Å
O ×4; neighbours 3 Mn at 1.89–1.93 Å
O ×4; neighbours 3 Mn at 1.88–1.91 Å
O ×4; neighbours 3 Mn at 1.88–1.92 Å
O ×4; neighbours 3 Mn at 1.90–1.93 Å
O ×4; neighbours 3 Mn at 1.84–2.13 Å
O ×4; neighbours 3 Mn at 1.89–1.94 Å
O ×4; neighbours 3 Mn at 1.90–1.92 Å
O ×4; neighbours 3 Mn at 1.89–1.94 Å
O ×4; neighbours 3 Mn at 1.88–2.13 Å, 1 Li at 1.89 Å
O ×4; neighbours 3 Mn at 1.92–1.97 Å, 1 Li at 1.95 Å
O ×4; neighbours 3 Mn at 1.89–1.94 Å
O ×4; neighbours 3 Mn at 1.90 Å
Volume 918.2 Å³ per formula unit, formation energy -3687 kcal/mol

Cs2LiBiBr6
Space group Fm-3m (No. 225), 40 atoms in the conventional cell
Cell: a = 11.006 Å
Cs ×8; neighbours 12 Br at 3.89 Å
Li ×4; neighbours 6 Br at 2.68 Å
Bi ×4; neighbours 6 Br at 2.82 Å
Br ×24; neighbours 1 Li at 2.68 Å, 1 Bi at 2.82 Å, 4 Cs at 3.89 Å
Volume 333.3 Å³ per formula unit, formation energy -348 kcal/mol

Ti2MnTc
Space group Immm (No. 71), 8 atoms in the conventional cell
Cell: a = 3.060 Å, b = 4.550 Å, c = 8.184 Å
Ti ×4; neighbours 4 Mn at 2.54–3.07 Å, 4 Tc at 2.57–3.05 Å, 6 Ti at 2.74–3.06 Å
Mn ×2; neighbours 8 Ti at 2.54–3.07 Å, 4 Tc at 2.74 Å, 2 Mn at 3.06 Å
Tc ×2; neighbours 8 Ti at 2.57–3.05 Å, 4 Mn at 2.74 Å, 2 Tc at 3.06 Å
Volume 57.0 Å³ per formula unit, formation energy -16 kcal/mol